# Relaxed crystal structures (computed, machine-learned potential, ±0.05 eV per atom)

Na3Mn
Space group I4/mmm (No. 139), 8 atoms in the conventional cell
Cell: a = 5.008 Å, c = 9.763 Å
Na ×4 at 0.5000 0.0000 0.7500; neighbours 8 Na at 3.50–3.54 Å, 4 Mn at 3.50 Å
Na ×2 at 0.5000 0.5000 0.0000; neighbours 8 Na at 3.50 Å, 4 Mn at 3.54 Å
Mn ×2 at 0.0000 0.0000 0.0000; neighbours 12 Na at 3.50–3.54 Å
Volume 122.4 Å³ per formula unit, formation energy 1.38 eV per formula unit
Same arrangement of atoms: Ni3Au, LiAu3, Sr3Cr, Cd3Al

---

NaSrNdMnO6
Space group P1 (No. 1), 10 atoms in the conventional cell
Cell: a = 5.587 Å, b = 5.614 Å, c = 5.615 Å, α = 119.33 °, β = 119.49 °, γ = 90.26 °
Na ×1 at 0.2441 0.7634 0.5037; neighbours 9 O at 2.48–3.05 Å
Sr ×1 at 0.7511 0.2414 0.4972; neighbours 12 O at 2.50–3.18 Å
Nd ×1 at 0.4995 0.4995 0.0002; neighbours 6 O at 2.16 Å
Mn ×1 at 0.0003 0.9993 0.9999; neighbours 6 O at 1.87–1.89 Å
O ×1 at 0.2803 0.8166 0.9986; neighbours 1 Mn at 1.88 Å, 1 Nd at 2.17 Å, 1 Na at 2.55 Å, 2 Sr at 2.57–3.15 Å
O ×1 at 0.7155 0.1769 0.9884; neighbours 1 Mn at 1.87 Å, 1 Nd at 2.17 Å, 1 Na at 2.54 Å, 2 Sr at 2.60–3.05 Å
O ×1 at 0.2086 0.2024 0.4655; neighbours 1 Mn at 1.89 Å, 1 Nd at 2.17 Å, 2 Na at 2.58–3.05 Å, 2 Sr at 2.65–2.95 Å
O ×1 at 0.7969 0.7923 0.5339; neighbours 1 Mn at 1.89 Å, 1 Nd at 2.17 Å, 2 Na at 2.59–3.01 Å, 2 Sr at 2.63–3.00 Å
O ×1 at 0.7947 0.7016 0.9591; neighbours 1 Mn at 1.87 Å, 1 Nd at 2.16 Å, 2 Sr at 2.50–3.18 Å, 2 Na at 2.68–3.04 Å
O ×1 at 0.2090 0.3064 0.0535; neighbours 1 Mn at 1.88 Å, 1 Nd at 2.16 Å, 1 Na at 2.48 Å, 2 Sr at 2.73–3.00 Å
Volume 126.5 Å³ per formula unit, formation energy −22.71 eV per formula unit

---

Na5Nd11Mn6Ti10O48
Space group P1 (No. 1), 80 atoms in the conventional cell
Cell: a = 5.438 Å, b = 5.528 Å, c = 30.419 Å, α = 89.60 °, β = 89.80 °, γ = 87.64 °
Na: neighbours 8 to 9 O at 2.30–2.98 Å
Nd: neighbours 10 to 12 O at 2.33–3.34 Å
Ti: neighbours 6 O at 1.81–2.25 Å
Mn: neighbours 6 O at 1.91–2.17 Å
O: neighbours 1 to 2 Ti at 1.81–2.25 Å, 0 to 1 Mn at 1.91–2.17 Å, 0 to 4 Nd at 2.33–3.34 Å, 0 to 3 Na at 2.30–2.98 Å
Volume 913.6 Å³ per formula unit, formation energy −255.08 eV per formula unit

---

NaNdMnWO6
Space group P2_1 (No. 4), 20 atoms in the conventional cell
Cell: a = 5.474 Å, b = 5.579 Å, c = 7.942 Å, β = 90.34 °
Na ×2 at 0.2490 0.7873 0.0008; neighbours 8 O at 2.32–2.93 Å
Nd ×2 at 0.2612 0.7075 0.4999; neighbours 10 O at 2.33–3.29 Å
Mn ×2 at 0.7493 0.7510 0.2425; neighbours 6 O at 2.12–2.21 Å
W ×2 at 0.7584 0.7590 0.7638; neighbours 6 O at 1.82–2.09 Å
O ×2 at 0.3326 0.2273 0.0178; neighbours 1 W at 1.82 Å, 1 Mn at 2.12 Å, 2 Na at 2.32–2.50 Å
O ×2 at 0.1565 0.2876 0.4920; neighbours 1 W at 2.09 Å, 1 Mn at 2.18 Å, 4 Nd at 2.33–3.29 Å
O ×2 at 0.0806 0.5558 0.2167; neighbours 1 W at 1.88 Å, 1 Mn at 2.13 Å, 2 Na at 2.34–2.91 Å, 1 Nd at 2.59 Å
O ×2 at 0.0446 0.5831 0.7778; neighbours 1 W at 1.85 Å, 1 Mn at 2.18 Å, 2 Na at 2.38–2.90 Å, 1 Nd at 2.61 Å
O ×2 at 0.5566 0.4908 0.6892; neighbours 1 W at 1.95 Å, 1 Mn at 2.21 Å, 2 Nd at 2.40–2.51 Å, 1 Na at 2.91 Å
O ×2 at 0.4748 0.9581 0.6895; neighbours 1 W at 2.00 Å, 1 Mn at 2.12 Å, 2 Nd at 2.36–2.51 Å, 1 Na at 2.93 Å
Volume 121.3 Å³ per formula unit, formation energy −27.03 eV per formula unit

---

Na6Ni3MnSb2O12
Space group P2 (No. 3), 24 atoms in the conventional cell
Cell: a = 5.327 Å, b = 9.224 Å, c = 5.607 Å, β = 108.47 °
Na ×1 at 0.0000 0.9970 0.5000; neighbours 6 O at 2.31–2.45 Å
Na ×1 at 0.5000 0.8251 0.5000; neighbours 6 O at 2.35–2.39 Å
Na ×1 at 0.5000 0.1714 0.5000; neighbours 6 O at 2.34–2.43 Å
Na ×1 at 0.5000 0.5034 0.5000; neighbours 6 O at 2.33–2.45 Å
Na ×1 at 0.0000 0.3255 0.5000; neighbours 6 O at 2.30–2.41 Å
Na ×1 at 0.0000 0.6760 0.5000; neighbours 6 O at 2.34–2.37 Å
Mn ×1 at 0.5000 0.3337 0.0000; neighbours 6 O at 2.17 Å
Ni ×1 at 0.0000 0.1650 0.0000; neighbours 6 O at 2.11–2.14 Å
Ni ×1 at 0.0000 0.8339 0.0000; neighbours 6 O at 2.11 Å
Ni ×1 at 0.5000 0.6674 0.0000; neighbours 6 O at 2.10 Å
Sb ×1 at 0.5000 0.9970 0.0000; neighbours 6 O at 2.00 Å
Sb ×1 at 0.0000 0.5032 0.0000; neighbours 6 O at 1.99 Å
O ×2 at 0.7299 0.1523 0.2076; neighbours 1 Sb at 2.00 Å, 1 Ni at 2.12 Å, 1 Mn at 2.18 Å, 3 Na at 2.31–2.41 Å
O ×2 at 0.7484 0.9993 0.7972; neighbours 1 Sb at 2.00 Å, 2 Ni at 2.11 Å, 3 Na at 2.38–2.45 Å
O ×2 at 0.7263 0.8399 0.2034; neighbours 1 Sb at 2.00 Å, 2 Ni at 2.10–2.12 Å, 3 Na at 2.34–2.37 Å
O ×2 at 0.2281 0.6602 0.2032; neighbours 1 Sb at 2.00 Å, 2 Ni at 2.11 Å, 3 Na at 2.33–2.38 Å
O ×2 at 0.2425 0.5054 0.7928; neighbours 1 Sb at 1.99 Å, 1 Ni at 2.11 Å, 1 Mn at 2.17 Å, 3 Na at 2.34–2.45 Å
O ×2 at 0.2185 0.3435 0.2081; neighbours 1 Sb at 2.01 Å, 1 Ni at 2.14 Å, 1 Mn at 2.17 Å, 3 Na at 2.30–2.43 Å
Volume 261.3 Å³ per formula unit, formation energy −43.47 eV per formula unit

---

NaMnO2
Space group Pm (No. 6), 16 atoms in the conventional cell
Cell: a = 5.697 Å, b = 2.817 Å, c = 11.240 Å, β = 94.33 °
Na ×1 at 0.4495 0.5000 0.5089; neighbours 6 O at 2.25–2.47 Å
Na ×1 at 0.5093 0.0000 0.0004; neighbours 6 O at 2.33–2.44 Å
Na ×1 at 0.0934 0.0000 0.7505; neighbours 6 O at 2.21–2.56 Å
Na ×1 at 0.9264 0.0000 0.2345; neighbours 6 O at 2.32–2.45 Å
Mn ×1 at 0.6042 0.5000 0.7430; neighbours 5 O at 1.89–2.34 Å, 2 Mn at 2.82 Å
Mn ×1 at 0.4281 0.5000 0.2680; neighbours 5 O at 1.87–2.55 Å, 2 Mn at 2.82 Å
Mn ×1 at 0.0076 0.0000 0.9931; neighbours 6 O at 1.93–2.54 Å, 2 Mn at 2.82 Å
Mn ×1 at 0.9415 0.0000 0.4858; neighbours 5 O at 1.91–2.36 Å, 2 Mn at 2.82 Å
O ×1 at 0.4285 0.0000 0.6641; neighbours 2 Mn at 1.91 Å, 3 Na at 2.21–2.25 Å
O ×1 at 0.3054 0.0000 0.1727; neighbours 3 Mn at 1.87–2.54 Å, 2 Na at 2.32 Å
O ×1 at 0.1858 0.5000 0.9250; neighbours 2 Mn at 1.93 Å, 4 Na at 2.42–2.44 Å
O ×1 at 0.0798 0.5000 0.3975; neighbours 3 Mn at 1.93–2.55 Å, 3 Na at 2.37–2.42 Å
O ×1 at 0.7430 0.0000 0.8357; neighbours 3 Mn at 1.89–2.24 Å, 2 Na at 2.28–2.36 Å
O ×1 at 0.5912 0.0000 0.3592; neighbours 3 Mn at 1.94–2.36 Å, 3 Na at 2.38–2.45 Å
O ×1 at 0.8642 0.5000 0.5914; neighbours 3 Mn at 1.91–2.34 Å, 3 Na at 2.47–2.56 Å
O ×1 at 0.8421 0.5000 0.0703; neighbours 2 Mn at 1.94 Å, 4 Na at 2.34–2.44 Å
Volume 45.0 Å³ per formula unit, formation energy −7.86 eV per formula unit

---

Na2MnO2
Space group Pbcn (No. 60), 20 atoms in the conventional cell
Cell: a = 8.701 Å, b = 5.576 Å, c = 5.587 Å
Na ×8 at 0.6555 0.9063 0.3866; neighbours 4 O at 2.29–2.56 Å
Mn ×4 at 0.0000 0.0354 0.7500; neighbours 4 O at 2.03–2.09 Å
O ×8 at 0.6052 0.7134 0.0221; neighbours 2 Mn at 2.03–2.09 Å, 4 Na at 2.29–2.56 Å
Volume 67.8 Å³ per formula unit, formation energy −8.54 eV per formula unit

---

Na14Mn2O9
Space group P-3 (No. 147), 25 atoms in the conventional cell
Cell: a = 6.618 Å, c = 9.279 Å
Na ×2 at 0.0000 0.0000 0.2520; neighbours 4 O at 2.34 Å
Na ×6 at 0.0663 0.3760 0.5910; neighbours 4 O at 2.30–2.41 Å
Na ×6 at 0.6802 0.6401 0.0909; neighbours 4 O at 2.32–2.44 Å
Mn ×2 at 0.3333 0.6667 0.2616; neighbours 4 O at 2.07 Å
O ×2 at 0.3333 0.6667 0.0383; neighbours 1 Mn at 2.07 Å, 6 Na at 2.32–2.44 Å
O ×1 at 0.0000 0.0000 0.0000; neighbours 8 Na at 2.34–2.41 Å
O ×6 at 0.9477 0.6424 0.6627; neighbours 1 Mn at 2.08 Å, 6 Na at 2.30–2.41 Å
Volume 351.9 Å³ per formula unit, formation energy −38.96 eV per formula unit
Same arrangement of atoms: Li14Mn2O9, Li14Fe2S9, Na14Cd2O9, Na14Ni2O9